## Crystal structures (calculated, machine-learned potential, ±5 kJ/mol per atom)

Dy5Rh4Ge10
Space group P4/mbm (No. 127), 38 atoms in the conventional cell
Cell: a = 12.873 Å, c = 4.264 Å
Dy ×2 at 0.5000 0.5000 0.0000; neighbours 12 Ge at 2.95–3.31 Å, 4 Rh at 3.17 Å, 2 Dy at 4.26 Å
Dy ×4 at 0.6751 0.1751 0.5000; neighbours 8 Ge at 2.90–3.09 Å, 4 Rh at 3.08 Å, 5 Dy at 3.79–4.26 Å
Dy ×4 at 0.8871 0.3871 0.5000; neighbours 10 Ge at 3.20–3.31 Å, 4 Rh at 3.30 Å, 6 Dy at 3.79–4.26 Å
Ge ×4 at 0.5670 0.0670 0.0000; neighbours 1 Ge at 2.44 Å, 2 Rh at 2.49 Å, 6 Dy at 2.90–3.20 Å
Ge ×8 at 0.6612 0.7006 0.0000; neighbours 2 Rh at 2.43–2.54 Å, 1 Ge at 2.52 Å, 5 Dy at 3.02–3.31 Å
Ge ×8 at 0.6579 0.5029 0.5000; neighbours 2 Rh at 2.42 Å, 2 Ge at 2.88 Å, 4 Dy at 2.95–3.31 Å
Rh ×8 at 0.7450 0.5219 0.0000; neighbours 5 Ge at 2.42–2.54 Å, 5 Dy at 3.08–3.30 Å
Volume 353.3 Å³ per formula unit, formation energy -1620 kJ/mol
Same arrangement of atoms: Tm5Os4Ge10, Ho5Rh4Ge10, Dy5Ir4Ge10, Tm5Ir4Ge10

Tm4Co
Space group P-1 (No. 2), 10 atoms in the conventional cell
Cell: a = 6.274 Å, b = 6.820 Å, c = 6.921 Å, α = 67.62 °, β = 70.50 °, γ = 85.45 °
Tm ×2 at 0.7653 0.3937 0.9025; neighbours 2 Co at 2.69–3.91 Å, 14 Tm at 3.35–4.57 Å
Tm ×2 at 0.2583 0.1377 0.0101; neighbours 2 Co at 2.72 Å, 13 Tm at 3.37–4.24 Å
Tm ×2 at 0.3094 0.6751 0.5684; neighbours 2 Co at 2.80–2.83 Å, 13 Tm at 3.28–4.24 Å
Tm ×2 at 0.1691 0.1619 0.5477; neighbours 2 Co at 2.65–2.72 Å, 13 Tm at 3.28–4.57 Å
Co ×2 at 0.4738 0.9314 0.7341; neighbours 8 Tm at 2.65–3.91 Å, 1 Co at 2.92 Å
Volume 128.9 Å³ per formula unit, formation energy -31 kJ/mol

ZnCoNiP2O9
Space group Pnma (No. 62), 56 atoms in the conventional cell
Cell: a = 13.772 Å, b = 6.025 Å, c = 7.123 Å
Zn ×4 at 0.2792 0.7500 0.8402; neighbours 5 O at 2.05–2.26 Å
Co ×4 at 0.3802 0.7500 0.3470; neighbours 6 O at 1.77–2.01 Å
Ni ×4 at 0.5000 0.5000 0.0000; neighbours 6 O at 1.93–2.07 Å
P ×4 at 0.4350 0.2500 0.3630; neighbours 4 O at 1.48–1.54 Å
P ×4 at 0.2004 0.7500 0.3972; neighbours 4 O at 1.53–1.56 Å
O ×8 at 0.8592 0.0356 0.5953; neighbours 1 P at 1.53 Å, 1 Ni at 2.07 Å, 1 Zn at 2.09 Å
O ×4 at 0.9932 0.2500 0.3208; neighbours 1 P at 1.53 Å, 2 Ni at 1.98 Å
O ×4 at 0.4520 0.7500 0.1416; neighbours 1 Co at 1.77 Å, 2 Ni at 1.93 Å
O ×4 at 0.2624 0.7500 0.2160; neighbours 1 P at 1.55 Å, 1 Co at 1.87 Å
O ×8 at 0.8613 0.4421 0.1415; neighbours 1 P at 1.54 Å, 1 Co at 1.88 Å, 1 Zn at 2.26 Å
O ×4 at 0.7800 0.7500 0.9471; neighbours 1 P at 1.56 Å, 1 Co at 2.01 Å, 1 Zn at 2.05 Å
O ×4 at 0.0005 0.7500 0.0300; neighbours 1 P at 1.48 Å, 1 Co at 1.87 Å
Volume 147.8 Å³ per formula unit, formation energy -2569 kJ/mol